Crystal structures of SrMg2 (calculated, machine-learned potential, ±0.5 kcal/mol)

a) P6_3/mmc, 93.1 Å³ per formula unit, relative energy 0.0 kcal/mol; a = 6.440 Å, c = 10.373 Å
   Sr (0.333, 0.667, 0.939): 12 Mg at 3.72–3.77 Å, 4 Sr at 3.93 Å
   Mg (0.833, 0.167, 0.750): 6 Mg at 3.19–3.22 Å, 6 Sr at 3.72–3.77 Å
   Mg (0.000, 0.000, 0.500): 6 Mg at 3.19 Å, 6 Sr at 3.77 Å
b) P-3m1, 100.9 Å³ per formula unit, relative energy 20.4 kcal/mol; a = 3.804 Å, c = 16.101 Å
   Sr (0.333, 0.667, 0.111): 3 Mg at 3.60 Å, 9 Sr at 3.80–4.20 Å
   Mg (0.333, 0.667, 0.430): 6 Mg at 3.15–3.17 Å
   Mg (0.667, 0.333, 0.288): 3 Mg at 3.17 Å, 3 Sr at 3.60 Å
c) P6_3/mmc, 101.6 Å³ per formula unit, relative energy 20.1 kcal/mol; a = 3.809 Å, c = 16.176 Å
   Sr (0.333, 0.667, 0.250): 6 Mg at 3.63 Å, 6 Sr at 3.81 Å
   Mg (0.667, 0.333, 0.428): 3 Mg at 3.20 Å, 3 Sr at 3.63 Å
d) Cm, 99.1 Å³ per formula unit, relative energy 11.9 kcal/mol; a = 12.648 Å, b = 3.731 Å, c = 8.420 Å, β = 93.6 °
   Sr (0.848, 0.500, 0.296): 8 Mg at 3.41–3.78 Å, 5 Sr at 3.73–4.38 Å
   Sr (0.598, 0.500, 0.604): 8 Mg at 3.55–3.72 Å, 5 Sr at 3.73–4.38 Å
   Mg (0.502, 0.500, 0.996): 7 Mg at 3.10–3.49 Å, 3 Sr at 3.59–3.77 Å
   Mg (0.614, 0.000, 0.247): 3 Mg at 3.02–3.10 Å, 5 Sr at 3.41–3.55 Å
   Mg (0.874, 0.500, 0.745): 4 Mg at 3.16–3.18 Å, 4 Sr at 3.62–3.78 Å
   Mg (0.730, 0.000, 0.944): 6 Mg at 3.02–3.49 Å, 4 Sr at 3.72 Å
e) P-6m2, 101.4 Å³ per formula unit, relative energy 19.9 kcal/mol; a = 3.812 Å, c = 16.115 Å
   Sr (0.000, 0.000, 0.180): 6 Mg at 3.62–3.64 Å, 6 Sr at 3.81 Å
   Mg (0.000, 0.000, 0.500): 6 Mg at 3.17 Å
   Mg (0.333, 0.667, 0.358): 3 Mg at 3.17 Å, 3 Sr at 3.62 Å
   Mg (0.333, 0.667, 0.000): 6 Sr at 3.64 Å
f) Fd-3m, 93.2 Å³ per formula unit, relative energy 0.1 kcal/mol; a = 9.067 Å; origin choice 2
   Sr (0.375, 0.375, 0.375): 12 Mg at 3.76 Å, 4 Sr at 3.93 Å
   Mg (0.000, 0.750, 0.750): 6 Mg at 3.21 Å, 6 Sr at 3.76 Å

Crystal structures of SrMg3La11Ga9O34 (±40 kJ/mol)

a) Cm, 708.7 Å³ per formula unit, energy above the lowest 97.1 kJ/mol
   Sr: 10 O at 2.50–3.26 Å
   La: 10 to 12 O at 2.28–3.37 Å
   Mg: 5 O at 1.88–2.06 Å
   Ga: 5 to 6 O at 1.81–2.01 Å
   O: 0 to 2 Mg at 1.88–2.06 Å, 2 to 4 La at 2.28–3.37 Å, 0 to 2 Sr at 2.50–3.26 Å, 0 to 2 Ga at 1.81–2.01 Å
b) P1, 706.8 Å³ per formula unit, energy above the lowest 0.0 kJ/mol
   Sr: 9 O at 2.40–3.26 Å
   La: 9 to 12 O at 2.33–3.26 Å
   Mg: 5 O at 1.90–2.22 Å
   Ga: 5 to 6 O at 1.85–2.08 Å
   O: 0 to 2 Ga at 1.85–2.08 Å, 0 to 2 Mg at 1.90–2.22 Å, 1 to 4 La at 2.33–3.26 Å, 0 to 2 Sr at 2.40–3.26 Å

Crystal structures of SrMg3O4 (±5 kJ/mol)

A) Pm-3m, 94.1 Å³ per formula unit, energy above the lowest 145.2 kJ/mol
   Sr: 6 O at 2.27 Å
   Mg: 6 O at 2.27 Å
   O: 4 Mg at 2.27 Å, 2 Sr at 2.27 Å
   O: 6 Mg at 2.27 Å
B) P3m1, 86.8 Å³ per formula unit, energy above the lowest 0.0 kJ/mol
   Sr: 6 O at 2.41–2.44 Å
   Mg: 6 O at 2.15–2.16 Å
   Mg: 6 O at 2.15 Å
   Mg: 6 O at 2.14 Å
   O: 3 Mg at 2.16 Å, 3 Sr at 2.44 Å
   O: 6 Mg at 2.15 Å
   O: 6 Mg at 2.15 Å
   O: 3 Mg at 2.14 Å, 3 Sr at 2.41 Å
C) P4mm, 93.9 Å³ per formula unit, energy above the lowest 56.5 kJ/mol
   Sr: 6 O at 2.29–2.63 Å
   Mg: 6 O at 2.02–2.24 Å
   Mg: 6 O at 1.95–2.24 Å
   Mg: 5 O at 1.93–2.24 Å
   O: 5 Mg at 2.20–2.24 Å, 1 Sr at 2.63 Å
   O: 1 Mg at 2.02 Å, 4 Sr at 2.29 Å
   O: 5 Mg at 1.95–2.24 Å, 1 Sr at 2.62 Å
   O: 6 Mg at 1.93–2.24 Å

Crystal structures of SrMg6AlO8 (±10 kJ/mol)

A) P4mm, 181.3 Å³ per formula unit, energy above the lowest 0.0 kJ/mol; a = 4.064 Å, c = 10.979 Å
   Sr: 5 O at 2.45–2.88 Å
   Mg: 5 to 6 O at 1.96–2.46 Å
   Al: 5 O at 1.86–2.03 Å
   O: 1 to 6 Mg at 1.96–2.46 Å, 0 to 2 Al at 1.86–2.03 Å, 0 to 2 Sr at 2.45–2.88 Å
B) Pm, 205.0 Å³ per formula unit, energy above the lowest 21.0 kJ/mol; a = 4.918 Å, b = 7.175 Å, c = 5.809 Å, β = 90.4 °
   Sr: 6 O at 2.43–3.37 Å
   Mg: 4 O at 1.95–2.11 Å
   Al: 4 O at 1.76–1.80 Å
   O: 0 to 1 Al at 1.76–1.80 Å, 2 to 4 Mg at 1.95–2.11 Å, 0 to 2 Sr at 2.43–3.37 Å